## Relaxed crystal structures (calculated, ±1.2 kcal/mol per atom)

### Mo2Ni3P
Space group P6_3/mmc (No. 194), 12 atoms in the conventional cell
Cell: a = 4.729 Å, c = 7.364 Å
Ni ×6 at 0.1680 0.3360 0.7500; neighbours 2 P at 2.30 Å, 4 Ni at 2.35–2.38 Å, 6 Mo at 2.68–2.73 Å
Mo ×4 at 0.6667 0.3333 0.9360; neighbours 9 Ni at 2.68–2.73 Å, 4 Mo at 2.74–2.89 Å, 3 P at 2.77 Å
P ×2 at 0.0000 0.0000 0.0000; neighbours 6 Ni at 2.30 Å, 6 Mo at 2.77 Å
Volume 71.3 Å³ per formula unit, formation energy -45 kcal/mol

### Cs3Li2I5
Space group C2/m (No. 12), 40 atoms in the conventional cell
Cell: a = 29.974 Å, b = 4.723 Å, c = 12.044 Å, β = 100.98 °
Cs ×4 at 0.7545 0.5000 0.2598; neighbours 8 I at 3.72–4.50 Å
Cs ×4 at 0.9335 0.0000 0.3453; neighbours 8 I at 3.80–4.17 Å
Cs ×4 at 0.5554 0.5000 0.1529; neighbours 8 I at 3.81–3.94 Å
Li ×4 at 0.6435 0.0000 0.9670; neighbours 4 I at 2.72–2.77 Å
Li ×4 at 0.6417 0.0000 0.4159; neighbours 4 I at 2.72–2.78 Å
I ×4 at 0.8432 0.5000 0.8014; neighbours 2 Li at 2.74 Å, 4 Cs at 3.72–3.81 Å
I ×4 at 0.9498 0.5000 0.5973; neighbours 1 Li at 2.72 Å, 6 Cs at 3.80–4.17 Å
I ×4 at 0.5517 0.0000 0.8950; neighbours 1 Li at 2.72 Å, 6 Cs at 3.83–3.94 Å
I ×4 at 0.8213 0.0000 0.1005; neighbours 2 Li at 2.77 Å, 4 Cs at 3.84–4.50 Å
I ×4 at 0.8214 0.0000 0.4842; neighbours 2 Li at 2.78 Å, 4 Cs at 3.85–4.16 Å
Volume 418.4 Å³ per formula unit, formation energy -380 kcal/mol

### Fe3O5F
Space group P1 (No. 1), 18 atoms in the conventional cell
Cell: a = 5.347 Å, b = 5.418 Å, c = 6.980 Å, α = 72.25 °, β = 71.95 °, γ = 73.44 °
Fe ×1 at 0.3323 0.3522 0.1568; neighbours 5 O at 1.84–1.94 Å, 1 F at 2.10 Å
Fe ×1 at 0.6862 0.6402 0.3286; neighbours 5 O at 1.84–1.91 Å, 1 F at 2.07 Å
Fe ×1 at 0.3380 0.3482 0.6759; neighbours 5 O at 1.90–2.01 Å, 1 F at 2.03 Å
Fe ×1 at 0.6651 0.6738 0.8332; neighbours 6 O at 1.83–1.94 Å
Fe ×1 at 0.9771 0.9914 0.4970; neighbours 4 O at 1.88–1.96 Å, 2 F at 2.01 Å
Fe ×1 at 0.9954 0.0065 0.0097; neighbours 5 O at 1.89–2.01 Å, 1 F at 2.01 Å
O ×1 at 0.0173 0.6359 0.6815; neighbours 3 Fe at 1.84–1.96 Å
O ×1 at 0.7594 0.7632 0.0399; neighbours 3 Fe at 1.87–2.00 Å
O ×1 at 0.4467 0.4347 0.3636; neighbours 3 Fe at 1.84–2.01 Å
O ×1 at 0.2323 0.2334 0.9728; neighbours 3 Fe at 1.86–1.92 Å
O ×1 at 0.5826 0.5703 0.6207; neighbours 3 Fe at 1.89–1.94 Å
O ×1 at 0.8883 0.8816 0.2999; neighbours 3 Fe at 1.85–1.89 Å
O ×1 at 0.6251 0.0179 0.6820; neighbours 3 Fe at 1.83–2.00 Å
O ×1 at 0.9930 0.3523 0.3279; neighbours 3 Fe at 1.84–1.96 Å
O ×1 at 0.3127 0.7078 0.9819; neighbours 3 Fe at 1.84–1.99 Å
O ×1 at 0.6882 0.3222 0.9913; neighbours 3 Fe at 1.88–2.01 Å
F ×1 at 0.3649 0.9615 0.3391; neighbours 3 Fe at 2.01–2.10 Å
F ×1 at 0.0954 0.1069 0.6981; neighbours 3 Fe at 2.01–2.03 Å
Volume 89.5 Å³ per formula unit, formation energy -315 kcal/mol

### NaMnCPO7
Space group P1 (No. 1), 44 atoms in the conventional cell
Cell: a = 6.034 Å, b = 9.195 Å, c = 9.917 Å, α = 87.84 °, β = 87.70 °, γ = 85.68 °
Na ×1 at 0.4010 0.2083 0.4087; neighbours 5 O at 2.24–2.72 Å
Na ×1 at 0.0961 0.2264 0.8928; neighbours 7 O at 2.24–2.74 Å
Na ×1 at 0.9138 0.7743 0.1084; neighbours 7 O at 2.23–2.73 Å
Na ×1 at 0.9141 0.7746 0.6080; neighbours 7 O at 2.24–2.73 Å
Mn ×1 at 0.7624 0.3483 0.1143; neighbours 6 O at 1.86–1.91 Å, 1 C at 2.34 Å
Mn ×1 at 0.7670 0.3459 0.6143; neighbours 6 O at 1.88–1.92 Å, 1 C at 2.34 Å
Mn ×1 at 0.2457 0.6523 0.3826; neighbours 6 O at 1.86–1.92 Å, 1 C at 2.34 Å
Mn ×1 at 0.2470 0.6540 0.8837; neighbours 6 O at 1.86–1.91 Å, 1 C at 2.34 Å
P ×1 at 0.2489 0.4374 0.1416; neighbours 4 O at 1.53 Å
P ×1 at 0.2477 0.4377 0.6436; neighbours 4 O at 1.52–1.54 Å
P ×1 at 0.7583 0.5621 0.3560; neighbours 4 O at 1.52–1.54 Å
P ×1 at 0.7596 0.5635 0.8551; neighbours 4 O at 1.52–1.55 Å
C ×1 at 0.7601 0.1003 0.1770; neighbours 3 O at 1.21–1.33 Å, 1 Mn at 2.34 Å
C ×1 at 0.7522 0.0988 0.6786; neighbours 3 O at 1.21–1.33 Å, 1 Mn at 2.34 Å
C ×1 at 0.2539 0.9017 0.3259; neighbours 3 O at 1.21–1.33 Å, 1 Mn at 2.34 Å
C ×1 at 0.2503 0.9018 0.8213; neighbours 3 O at 1.21–1.33 Å, 1 Mn at 2.34 Å
O ×1 at 0.2640 0.0300 0.2970; neighbours 1 C at 1.21 Å, 1 Na at 2.24 Å
O ×1 at 0.2481 0.0298 0.7879; neighbours 1 C at 1.21 Å, 1 Na at 2.24 Å
O ×1 at 0.7970 0.1543 0.0534; neighbours 1 C at 1.32 Å, 1 Mn at 1.90 Å, 1 Na at 2.47 Å
O ×1 at 0.7728 0.1528 0.5532; neighbours 1 C at 1.33 Å, 1 Mn at 1.90 Å, 1 Na at 2.72 Å
O ×1 at 0.7142 0.2114 0.2577; neighbours 1 C at 1.33 Å, 1 Mn at 1.89 Å, 1 Na at 2.36 Å
O ×1 at 0.7318 0.2097 0.7607; neighbours 1 C at 1.32 Å, 1 Mn at 1.90 Å, 1 Na at 2.62 Å
O ×1 at 0.0734 0.3252 0.1350; neighbours 1 P at 1.54 Å, 1 Mn at 1.89 Å, 1 Na at 2.59 Å
O ×1 at 0.4601 0.3605 0.0794; neighbours 1 P at 1.53 Å, 1 Mn at 1.86 Å
O ×1 at 0.0745 0.3226 0.6423; neighbours 1 P at 1.54 Å, 1 Mn at 1.88 Å, 1 Na at 2.61 Å
O ×1 at 0.4595 0.3597 0.5827; neighbours 1 P at 1.53 Å, 1 Mn at 1.89 Å, 1 Na at 2.31 Å
O ×1 at 0.2781 0.4722 0.2900; neighbours 1 P at 1.54 Å, 1 Mn at 1.92 Å, 1 Na at 2.72 Å
O ×1 at 0.8251 0.4249 0.4388; neighbours 1 P at 1.52 Å, 1 Mn at 1.89 Å
O ×1 at 0.2743 0.4750 0.7911; neighbours 1 P at 1.53 Å, 1 Mn at 1.91 Å, 1 Na at 2.74 Å
O ×1 at 0.8303 0.4261 0.9378; neighbours 1 P at 1.52 Å, 1 Mn at 1.91 Å, 1 Na at 2.39 Å
O ×1 at 0.1795 0.5772 0.0614; neighbours 1 P at 1.53 Å, 1 Mn at 1.91 Å, 1 Na at 2.37 Å
O ×1 at 0.7351 0.5261 0.2074; neighbours 1 P at 1.54 Å, 1 Mn at 1.90 Å, 1 Na at 2.73 Å
O ×1 at 0.1768 0.5740 0.5600; neighbours 1 P at 1.52 Å, 1 Mn at 1.92 Å, 1 Na at 2.39 Å
O ×1 at 0.7378 0.5261 0.7070; neighbours 1 P at 1.53 Å, 1 Mn at 1.92 Å, 1 Na at 2.73 Å
O ×1 at 0.5473 0.6421 0.4152; neighbours 1 P at 1.53 Å, 1 Mn at 1.86 Å
O ×1 at 0.9347 0.6752 0.3586; neighbours 1 P at 1.54 Å, 1 Mn at 1.90 Å, 2 Na at 2.62–2.66 Å
O ×1 at 0.5489 0.6414 0.9158; neighbours 1 P at 1.53 Å, 1 Mn at 1.86 Å
O ×1 at 0.9353 0.6771 0.8590; neighbours 1 P at 1.55 Å, 1 Mn at 1.90 Å, 2 Na at 2.62–2.66 Å
O ×1 at 0.2778 0.7934 0.2405; neighbours 1 C at 1.33 Å, 1 Mn at 1.89 Å, 1 Na at 2.62 Å
O ×1 at 0.2816 0.7911 0.7389; neighbours 1 C at 1.33 Å, 1 Mn at 1.89 Å, 1 Na at 2.63 Å
O ×1 at 0.2184 0.8441 0.4485; neighbours 1 C at 1.32 Å, 1 Mn at 1.90 Å, 1 Na at 2.48 Å
O ×1 at 0.2189 0.8473 0.9454; neighbours 1 C at 1.32 Å, 1 Mn at 1.90 Å, 1 Na at 2.51 Å
O ×1 at 0.7666 0.9726 0.2115; neighbours 1 C at 1.21 Å, 1 Na at 2.23 Å
O ×1 at 0.7554 0.9707 0.7118; neighbours 1 C at 1.21 Å, 1 Na at 2.24 Å
Volume 137.0 Å³ per formula unit, formation energy -512 kcal/mol


## Relaxed crystal structure (±0.03 eV per atom)

ZnCr4S8
Space group R3m (No. 160), 39 atoms in the conventional cell
Cell: a = 6.726 Å, c = 17.669 Å
Zn ×3 at 0.6667 0.3333 0.8298
Cr ×9 at 0.8431 0.6863 0.6673
Cr ×3 at 0.0000 0.0000 0.9986
S ×9 at 0.5006 0.0012 0.7414
S ×9 at 0.3362 0.1681 0.9208
S ×3 at 0.0000 0.0000 0.7506
S ×3 at 0.3333 0.6667 0.9322
Volume 230.8 Å³ per formula unit, formation energy -9.51 eV per formula unit
Same arrangement of atoms: MgCr4S8, MgCo4S8